# Relaxed crystal structures (calculated, ±0.05 eV/atom)

### Y2US3O2
Space group I4mm (No. 107), 16 atoms in the conventional cell
Cell: a = 3.794 Å, c = 20.851 Å
Y ×2 at 0.0000 0.0000 0.4979; neighbours 6 S at 2.66–2.72 Å
Y ×2 at 0.5000 0.5000 0.3118; neighbours 4 O at 2.31 Å, 4 S at 2.95 Å
U ×2 at 0.0000 0.0000 0.1903; neighbours 4 O at 2.25 Å, 5 S at 2.98–3.75 Å
S ×2 at 0.5000 0.5000 0.1286; neighbours 1 Y at 2.72 Å, 4 U at 2.98 Å
S ×2 at 0.0000 0.0000 0.3703; neighbours 5 Y at 2.66–2.95 Å, 1 U at 3.75 Å
S ×2 at 0.0000 0.0000 0.0047; neighbours 4 Y at 2.69 Å
O ×4 at 0.0000 0.5000 0.2483; neighbours 2 U at 2.25 Å, 2 Y at 2.31 Å
Volume 150.0 Å³ per formula unit, formation energy -2.955 eV/atom

### Y4Ni10Ga21
Space group C2/m (No. 12), 70 atoms in the conventional cell
Cell: a = 20.721 Å, b = 4.058 Å, c = 15.303 Å, β = 124.81 °
Y ×4 at 0.3803 0.5000 0.6672; neighbours 11 Ga at 2.86–3.40 Å, 7 Ni at 2.99–3.66 Å, 2 Y at 4.06 Å
Y ×4 at 0.7294 0.5000 0.8236; neighbours 11 Ga at 2.86–3.40 Å, 7 Ni at 3.08–3.61 Å, 2 Y at 4.06 Å
Ga ×4 at 0.4602 0.0000 0.6321; neighbours 3 Ni at 2.44–2.57 Å, 5 Ga at 2.58–2.98 Å, 2 Y at 2.86 Å
Ga ×4 at 0.7996 0.0000 0.9968; neighbours 4 Ni at 2.48–2.62 Å, 5 Ga at 2.79–2.93 Å, 3 Y at 2.98–3.13 Å
Ga ×4 at 0.7026 0.0000 0.5031; neighbours 3 Ni at 2.47–2.50 Å, 4 Ga at 2.65–2.86 Å, 3 Y at 2.96–3.05 Å
Ga ×4 at 0.3829 0.5000 0.4471; neighbours 3 Ni at 2.34–2.52 Å, 2 Ga at 2.90 Å, 2 Y at 3.40 Å
Ga ×4 at 0.6140 0.0000 0.7041; neighbours 3 Ni at 2.46–2.58 Å, 5 Ga at 2.63–2.96 Å, 2 Y at 2.86 Å
Ga ×4 at 0.7517 0.0000 0.7053; neighbours 3 Ni at 2.44–2.50 Å, 4 Ga at 2.65–2.91 Å, 3 Y at 2.93–3.04 Å
Ga ×4 at 0.6014 0.0000 0.9986; neighbours 4 Ni at 2.36–2.44 Å, 5 Ga at 2.73–2.86 Å, 1 Y at 2.97 Å
Ga ×4 at 0.4940 0.5000 0.9096; neighbours 4 Ni at 2.51–2.71 Å, 6 Ga at 2.63–2.88 Å, 1 Y at 3.06 Å
Ga ×4 at 0.4350 0.5000 0.2042; neighbours 5 Ni at 2.52–2.56 Å, 6 Ga at 2.79–2.98 Å, 2 Y at 3.15–3.18 Å
Ga ×2 at 0.5000 0.0000 0.5000; neighbours 4 Ni at 2.46 Å, 8 Ga at 2.58–2.90 Å
Ga ×4 at 0.8742 0.5000 0.8060; neighbours 4 Ni at 2.50–2.57 Å, 5 Ga at 2.73–2.91 Å, 3 Y at 2.99–3.16 Å
Ni ×4 at 0.4986 0.0000 0.8155; neighbours 7 Ga at 2.36–2.56 Å, 1 Ni at 2.72 Å, 2 Y at 2.99 Å
Ni ×4 at 0.8674 0.0000 0.8957; neighbours 8 Ga at 2.44–2.71 Å, 3 Y at 3.15–3.66 Å
Ni ×4 at 0.2502 0.5000 0.3850; neighbours 7 Ga at 2.34–2.57 Å, 4 Y at 3.10–3.55 Å
Ni ×4 at 0.6529 0.0000 0.8893; neighbours 7 Ga at 2.44–2.55 Å, 1 Ni at 2.72 Å, 3 Y at 3.08–3.61 Å
Ni ×4 at 0.4761 0.5000 0.3942; neighbours 9 Ga at 2.46–2.58 Å, 1 Ni at 2.79 Å, 2 Y at 3.59–3.61 Å
Volume 528.3 Å³ per formula unit, formation energy -0.582 eV/atom

### Ba2LaIrO6
Space group Fm-3m (No. 225), 40 atoms in the conventional cell
Cell: a = 8.547 Å
Ba ×8 at 0.7500 0.2500 0.2500; neighbours 12 O at 3.03 Å
La ×4 at 0.0000 0.5000 0.5000; neighbours 6 O at 2.32 Å
Ir ×4 at 0.0000 0.0000 0.5000; neighbours 6 O at 1.95 Å
O ×24 at 0.0000 0.0000 0.7287; neighbours 1 Ir at 1.95 Å, 1 La at 2.32 Å, 4 Ba at 3.03 Å
Volume 156.1 Å³ per formula unit, formation energy -2.533 eV/atom

### Sr4Hf3TiO12
Space group P-1 (No. 2), 20 atoms in the conventional cell
Cell: a = 5.694 Å, b = 5.696 Å, c = 8.076 Å, α = 89.98 °, β = 89.92 °, γ = 89.90 °
Sr ×2 at 0.4831 0.5014 0.2420; neighbours 12 O at 2.50–3.37 Å
Sr ×2 at 0.9814 0.9980 0.2427; neighbours 11 O at 2.52–3.18 Å
Hf ×1 at 0.0000 0.5000 0.5000; neighbours 6 O at 2.06 Å
Hf ×1 at 0.5000 0.0000 0.5000; neighbours 6 O at 2.06–2.11 Å
Hf ×1 at 0.0000 0.5000 0.0000; neighbours 6 O at 2.04–2.08 Å
Ti ×1 at 0.5000 0.0000 0.0000; neighbours 6 O at 1.97 Å
O ×2 at 0.7292 0.7432 0.0300; neighbours 1 Ti at 1.97 Å, 1 Hf at 2.08 Å, 4 Sr at 2.61–3.12 Å
O ×2 at 0.2037 0.7969 0.4726; neighbours 2 Hf at 2.06 Å, 4 Sr at 2.52–3.37 Å
O ×2 at 0.2965 0.2960 0.5320; neighbours 2 Hf at 2.06 Å, 3 Sr at 2.50–2.94 Å
O ×2 at 0.7574 0.2293 0.9739; neighbours 1 Ti at 1.98 Å, 1 Hf at 2.08 Å, 4 Sr at 2.63–3.08 Å
O ×2 at 0.0146 0.4408 0.2490; neighbours 2 Hf at 2.04–2.06 Å, 4 Sr at 2.53–3.18 Å
O ×2 at 0.5050 0.0543 0.2416; neighbours 1 Ti at 1.98 Å, 1 Hf at 2.11 Å, 4 Sr at 2.55–3.15 Å
Volume 261.9 Å³ per formula unit, formation energy -3.655 eV/atom